Crystal structures of CsMg6YO8 (calculated, from a machine-learned potential, ±7 meV/atom)

a) P1, 218.3 Å³ per formula unit, relative energy 0 meV/atom; a = 4.009 Å, b = 4.140 Å, c = 13.172 Å, α = 91.0 °, β = 92.5 °, γ = 90.0 °
   Cs: 6 O at 2.72–4.05 Å
   Y: 5 O at 2.14–2.67 Å
   Mg: 5 to 6 O at 1.97–2.36 Å
   O: 0 to 6 Mg at 1.97–2.36 Å, 0 to 2 Y at 2.14–2.67 Å, 0 to 2 Cs at 2.72–4.05 Å

b) P1, 231.0 Å³ per formula unit, relative energy 109 meV/atom; a = 3.366 Å, b = 8.200 Å, c = 8.627 Å, α = 76.0 °, β = 89.9 °, γ = 89.8 °
   Cs: 10 O at 2.99–3.94 Å
   Y: 7 O at 2.16–2.98 Å
   Mg: 4 O at 1.88–2.12 Å
   O: 2 to 4 Mg at 1.88–2.12 Å, 0 to 2 Y at 2.16–2.98 Å, 0 to 2 Cs at 2.99–3.94 Å

---

Cs2LYF6 in Fm-3m (No. 225): L = Li, Na and Rb (±0.03 eV/atom)

Cs2LiYF6: a 8.744 Å; volume per formula unit 167.1 Å³; energy of formation -3.607 eV/atom. Cs2NaYF6: a 8.978 Å; volume per formula unit 180.9 Å³; energy of formation -3.620 eV/atom. Cs2RbYF6: a 9.583 Å; volume per formula unit 220.0 Å³; energy of formation -3.579 eV/atom.

---

Relaxed crystal structures (±1.2 kcal/mol per atom)

CsZnAlF6
Space group Pnma (No. 62), 36 atoms in the conventional cell
Cell: a = 7.152 Å, b = 7.044 Å, c = 10.017 Å
Cs ×4 at 0.5144 0.7500 0.3710; neighbours 16 F at 2.99–3.79 Å
Al ×4 at 0.5000 0.5000 0.0000; neighbours 6 F at 1.78–1.82 Å
Zn ×4 at 0.7258 0.7500 0.7403; neighbours 6 F at 1.96–2.05 Å
F ×8 at 0.7995 0.5523 0.5999; neighbours 1 Al at 1.79 Å, 1 Zn at 2.05 Å, 3 Cs at 3.11–3.70 Å
F ×4 at 0.0305 0.7500 0.4587; neighbours 2 Al at 1.82 Å, 3 Cs at 3.31–3.79 Å
F ×8 at 0.6478 0.9747 0.8577; neighbours 1 Al at 1.78 Å, 1 Zn at 2.05 Å, 2 Cs at 3.10–3.22 Å
F ×4 at 0.9684 0.7500 0.8322; neighbours 2 Zn at 1.96–1.98 Å, 3 Cs at 2.99–3.55 Å
Volume 126.2 Å³ per formula unit, formation energy -705 kcal/mol

Dy2S3
Space group Pnma (No. 62), 20 atoms in the conventional cell
Cell: a = 10.568 Å, b = 3.851 Å, c = 10.404 Å
Dy ×4 at 0.3083 0.2500 0.4953; neighbours 8 S at 2.80–3.31 Å
Dy ×4 at 0.9901 0.2500 0.6869; neighbours 7 S at 2.73–2.78 Å
S ×4 at 0.2270 0.2500 0.8029; neighbours 5 Dy at 2.78–3.31 Å
S ×4 at 0.8806 0.2500 0.4450; neighbours 5 Dy at 2.73–2.84 Å
S ×4 at 0.5468 0.2500 0.3733; neighbours 5 Dy at 2.76–2.82 Å
Volume 105.8 Å³ per formula unit, formation energy -276 kcal/mol

Ce3Dy
Space group Pm-3m (No. 221), 4 atoms in the conventional cell
Cell: a = 5.045 Å
Ce ×3 at 0.5000 0.0000 0.0000; neighbours 14 Ce at 3.57–5.05 Å, 4 Dy at 3.57 Å
Dy ×1 at 0.5000 0.5000 0.5000; neighbours 12 Ce at 3.57 Å
Volume 128.4 Å³ per formula unit, formation energy 3 kcal/mol
Same arrangement of atoms: Ac3Cr, Zr3Cu, Pm3Tl, U3C

---

Crystal structures of Cs2Zn5H14P6O28 (±8 kcal/mol)

a) P-1, 663.1 Å³ per formula unit, energy above the lowest 0.0 kcal/mol
   Cs: 12 O at 3.03–3.75 Å
   Zn: 4 to 6 O at 1.93–2.19 Å
   P: 4 O at 1.50–1.59 Å
   H: 1 O at 0.97–1.00 Å
   O: 0 to 1 P at 1.50–1.59 Å, 0 to 1 Zn at 1.93–2.19 Å, 0 to 2 Cs at 3.03–3.75 Å, 0 to 2 H at 0.97–1.00 Å
b) P1, 704.7 Å³ per formula unit, energy above the lowest 623.1 kcal/mol
   Cs: 11 O at 3.03–4.03 Å
   Zn: 4 O at 1.88–2.08 Å
   P: 3 to 4 O at 1.51–1.76 Å
   H: 1 O at 0.97–1.01 Å
   O: 0 to 2 H at 0.97–1.01 Å, 0 to 2 Zn at 1.88–2.08 Å, 0 to 2 Cs at 3.03–4.03 Å, 0 to 1 O at 1.50–1.54 Å, 0 to 2 P at 1.51–1.76 Å
c) P-1, 662.2 Å³ per formula unit, energy above the lowest 289.0 kcal/mol
   Cs: 12 O at 2.91–3.91 Å
   Zn: 4 to 6 O at 1.93–2.33 Å
   P: 3 to 4 O at 1.50–1.74 Å
   H: 1 O at 0.97–0.99 Å
   O: 0 to 1 P at 1.50–1.74 Å, 0 to 2 Zn at 1.93–2.33 Å, 0 to 1 O at 1.47 Å, 0 to 2 Cs at 2.91–3.91 Å, 0 to 2 H at 0.97–0.99 Å